Mixtures of solids and their lowest-energy products at 0 K (calculated)

Si3N4 + 5 Ac → 4 AcN + AcSi3
Formation energies (kJ/mol): Si3N4 -844; Ac 0; AcN -225; AcSi3 -119.
ΔE = 4×(-225) + 1×(-119) − 1×(-844) − 5×(0) = -175 ± 100 kJ/mol

4 CoO + 2 Mn → 3 Co + CoMn2O4
Formation energies (kJ/mol): CoO -232.4; Mn 0.0; Co 0.0; CoMn2O4 -1255.7.
ΔE = 3×(0.0) + 1×(-1255.7) − 4×(-232.4) − 2×(0.0) ≈ -326 ± 19 kJ/mol

SiSe2 + 4 Cs → Si + 2 Cs2Se
Formation energies (kJ/mol): SiSe2 -151.4; Cs 0.0; Si 0.0; Cs2Se -373.9.
ΔE = 1×(0.0) + 2×(-373.9) − 1×(-151.4) − 4×(0.0) ≈ -596 ± 30 kJ/mol

PCl5 + CCl3: no products of lower energy found

2 YbBr3 + Cr → CrBr2 + 2 YbBr2
Formation energies (kJ/mol): YbBr3 -751.3; Cr 0.0; CrBr2 -289.8; YbBr2 -647.5.
ΔE = 1×(-289.8) + 2×(-647.5) − 2×(-751.3) − 1×(0.0) ≈ -82 ± 17 kJ/mol

PuF4 + NaF: no products of lower energy found